# Solid-state reactions, energies at 0 K (calculated)

4 AgBr + HfTe2 ⟶ 2 Ag2Te + HfBr4   -112 ± 30 kJ/mol
Sc2Se3 + 2 LuN ⟶ 2 ScN + Lu2Se3   -123 ± 30 kJ/mol
Al2Te3 + 2 ScI3 ⟶ 2 AlI3 + Sc2Te3   -21 ± 40 kJ/mol
2 LiBr + K2O ⟶ Li2O + 2 KBr   -335 ± 11 kJ/mol
3 K2O + Ga2S3 ⟶ 3 K2S + Ga2O3   -719 ± 30 kJ/mol
2 SrTe + HfO2 ⟶ 2 SrO + HfTe2   429 ± 20 kJ/mol

* * *

6 CsF + Sc2Te3 = 3 Cs2Te + 2 ScF3   -347 ± 50 kJ/mol
3 KBr + YI3 = 3 KI + YBr3   -28 ± 7 kJ/mol

* * *

4 LuBr3 + 3 HfF4 -> 4 LuF3 + 3 HfBr4
Formation energies (kcal/mol): LuBr3 -183.6; HfF4 -463.9; LuF3 -402.3; HfBr4 -169.4.
ΔE = 4×(-402.3) + 3×(-169.4) − 4×(-183.6) − 3×(-463.9) ≈ 9 ± 5 kcal/mol

2 RbBr + CdSe -> Rb2Se + CdBr2
Formation energies (kcal/mol): RbBr -92.9; CdSe -34.7; Rb2Se -86.4; CdBr2 -73.0.
ΔE = 1×(-86.4) + 1×(-73.0) − 2×(-92.9) − 1×(-34.7) ≈ 61 ± 4 kcal/mol